## Relaxed crystal structures (calculated, from a machine-learned potential, ±3 kJ/mol per atom)

### K2CuCeCl6
Space group Fm-3m (No. 225), 40 atoms in the conventional cell
Cell: a = 10.432 Å
K ×8 at 0.7500 0.7500 0.2500; neighbours 12 Cl at 3.69 Å
Ce ×4 at 0.0000 0.0000 0.5000; neighbours 6 Cl at 2.71 Å
Cu ×4 at 0.5000 0.0000 0.5000; neighbours 6 Cl at 2.51 Å
Cl ×24 at 0.0000 0.0000 0.2406; neighbours 1 Cu at 2.51 Å, 1 Ce at 2.71 Å, 4 K at 3.69 Å
Volume 283.8 Å³ per formula unit, formation energy -1980 kJ/mol

---

### Rb2CuCeCl6
Space group Fm-3m (No. 225), 40 atoms in the conventional cell
Cell: a = 10.467 Å
Rb ×8 at 0.2500 0.7500 0.7500; neighbours 12 Cl at 3.70 Å
Ce ×4 at 0.0000 0.0000 0.0000; neighbours 6 Cl at 2.71 Å
Cu ×4 at 0.5000 0.5000 0.5000; neighbours 6 Cl at 2.52 Å
Cl ×24 at 0.2409 0.0000 0.5000; neighbours 1 Cu at 2.52 Å, 1 Ce at 2.71 Å, 4 Rb at 3.70 Å
Volume 286.6 Å³ per formula unit, formation energy -2031 kJ/mol

---

### Ce10Ga5Cl4
Space group I4/mcm (No. 140), 76 atoms in the conventional cell
Cell: a = 7.883 Å, c = 31.410 Å
Ce ×8 at 0.5000 0.5000 0.1507; neighbours 1 Cl at 3.02 Å, 5 Ga at 3.12–3.18 Å, 8 Ce at 3.36–3.88 Å
Ce ×16 at 0.1668 0.6668 0.2972; neighbours 5 Ga at 3.18–3.29 Å, 11 Ce at 3.36–4.20 Å
Ce ×16 at 0.1738 0.6738 0.4310; neighbours 5 Cl at 2.95–3.30 Å, 3 Ga at 3.03–3.10 Å, 8 Ce at 3.88–4.20 Å
Ga ×4 at 0.5000 0.5000 0.2500; neighbours 10 Ce at 3.12–3.29 Å
Ga ×16 at 0.8781 0.6219 0.3672; neighbours 1 Ga at 2.72 Å, 8 Ce at 3.03–3.22 Å
Cl ×8 at 0.3595 0.8595 0.5000; neighbours 6 Ce at 3.00–3.30 Å
Cl ×8 at 0.5000 0.5000 0.4455; neighbours 5 Ce at 2.95–3.02 Å
Volume 488.0 Å³ per formula unit, formation energy -2136 kJ/mol

* * *

## Relaxed crystal structures (±0.03 eV per atom)

K2NaCeCl6
Space group Fm-3m (No. 225), 40 atoms in the conventional cell
Cell: a = 10.727 Å
K ×8 at 0.2500 0.7500 0.2500; neighbours 12 Cl at 3.79 Å
Na ×4 at 0.0000 0.5000 0.0000; neighbours 6 Cl at 2.65 Å
Ce ×4 at 0.5000 0.5000 0.0000; neighbours 6 Cl at 2.71 Å
Cl ×24 at 0.2525 0.0000 0.0000; neighbours 1 Na at 2.65 Å, 1 Ce at 2.71 Å, 4 K at 3.79 Å
Volume 308.6 Å³ per formula unit, formation energy -23.50 eV per formula unit
Same arrangement of atoms: Ba2CePaO6, RbK2BiBr6, Rb2CuDyCl6, Rb2DyAuCl6

Na2LiCeCl6
Space group Fm-3m (No. 225), 40 atoms in the conventional cell
Cell: a = 10.349 Å
Na ×8 at 0.7500 0.2500 0.2500
Li ×4 at 0.0000 0.5000 0.0000; neighbours 6 Cl at 2.48 Å
Ce ×4 at 0.5000 0.0000 0.5000; neighbours 6 Cl at 2.70 Å
Cl ×24 at 0.7608 0.5000 0.0000; neighbours 1 Li at 2.48 Å, 1 Ce at 2.70 Å
Volume 277.1 Å³ per formula unit, formation energy -21.63 eV per formula unit
Same arrangement of atoms: RbK2CeCl6